# Reaction energies between solids at 0 K (calculated)

3 Na2Se + 2 YF3 -> 6 NaF + Y2Se3
Formation energies (kcal/mol): Na2Se -88; YF3 -415; NaF -138; Y2Se3 -253.
ΔE = 6×(-138) + 1×(-253) − 3×(-88) − 2×(-415) = 13 ± 12 kcal/mol

2 CaTe + HfSe2 -> 2 CaSe + HfTe2
Formation energies (kcal/mol): CaTe -87.4; HfSe2 -106.2; CaSe -106.7; HfTe2 -68.5.
ΔE = 2×(-106.7) + 1×(-68.5) − 2×(-87.4) − 1×(-106.2) ≈ -1 ± 5 kcal/mol

BeBr2 + SrCl2 -> BeCl2 + SrBr2
Formation energies (kcal/mol): BeBr2 -85; SrCl2 -200; BeCl2 -120; SrBr2 -170.
ΔE = 1×(-120) + 1×(-170) − 1×(-85) − 1×(-200) = -5 ± 1 kcal/mol

2 BeCl2 + ZrO2 -> 2 BeO + ZrCl4
Formation energies (kcal/mol): BeCl2 -119.7; ZrO2 -262.9; BeO -146.0; ZrCl4 -236.2.
ΔE = 2×(-146.0) + 1×(-236.2) − 2×(-119.7) − 1×(-262.9) ≈ -26 ± 3 kcal/mol

3 ZnCl2 + 2 AlBr3 -> 3 ZnBr2 + 2 AlCl3
Formation energies (kcal/mol): ZnCl2 -100.4; AlBr3 -118.9; ZnBr2 -76.6; AlCl3 -169.9.
ΔE = 3×(-76.6) + 2×(-169.9) − 3×(-100.4) − 2×(-118.9) ≈ -31 ± 3 kcal/mol

2 CdF2 + ZrO2 -> 2 CdO + ZrF4
Formation energies (kcal/mol): CdF2 -168.6; ZrO2 -262.9; CdO -61.4; ZrF4 -458.6.
ΔE = 2×(-61.4) + 1×(-458.6) − 2×(-168.6) − 1×(-262.9) ≈ 19 ± 3 kcal/mol

---

3 Na2Se + 2 LuF3 -> 6 NaF + Lu2Se3
Formation energies (kcal/mol): Na2Se -87.7; LuF3 -402.3; NaF -137.7; Lu2Se3 -244.4.
ΔE = 6×(-137.7) + 1×(-244.4) − 3×(-87.7) − 2×(-402.3) ≈ -3 ± 12 kcal/mol

Al2Se3 + 2 LuCl3 -> 2 AlCl3 + Lu2Se3
Formation energies (kcal/mol): Al2Se3 -121.5; LuCl3 -227.8; AlCl3 -169.9; Lu2Se3 -244.4.
ΔE = 2×(-169.9) + 1×(-244.4) − 1×(-121.5) − 2×(-227.8) ≈ -7 ± 9 kcal/mol

Na2Te + MgF2 -> 2 NaF + MgTe
Formation energies (kcal/mol): Na2Te -76.8; MgF2 -269.4; NaF -137.7; MgTe -49.6.
ΔE = 2×(-137.7) + 1×(-49.6) − 1×(-76.8) − 1×(-269.4) ≈ 21 ± 4 kcal/mol

Cd3N2 + Gd2Se3 -> 3 CdSe + 2 GdN
Formation energies (kcal/mol): Cd3N2 54.6; Gd2Se3 -249.6; CdSe -34.7; GdN -80.6.
ΔE = 3×(-34.7) + 2×(-80.6) − 1×(54.6) − 1×(-249.6) ≈ -70 ± 8 kcal/mol

Na2Se + BaTe -> Na2Te + BaSe
Formation energies (kcal/mol): Na2Se -87.7; BaTe -96.9; Na2Te -76.8; BaSe -110.4.
ΔE = 1×(-76.8) + 1×(-110.4) − 1×(-87.7) − 1×(-96.9) ≈ -3 ± 3 kcal/mol

2 La2Te3 + 3 ZrSe2 -> 2 La2Se3 + 3 ZrTe2
Formation energies (kcal/mol): La2Te3 -210.9; ZrSe2 -105.2; La2Se3 -265.5; ZrTe2 -71.0.
ΔE = 2×(-265.5) + 3×(-71.0) − 2×(-210.9) − 3×(-105.2) ≈ -7 ± 13 kcal/mol

---

2 Na2Se + ZrTe2 → 2 Na2Te + ZrSe2   -12 ± 6 kcal/mol
3 BeTe + La2S3 → 3 BeS + La2Te3   -31 ± 8 kcal/mol
3 NaCl + LuBr3 → 3 NaBr + LuCl3   -3 ± 1.7 kcal/mol
6 KF + La2Se3 → 3 K2Se + 2 LaF3   -10 ± 12 kcal/mol
Na2S + CaCl2 → 2 NaCl + CaS   -31 ± 3 kcal/mol
BeSe + CdO → BeO + CdSe   -71 ± 3 kcal/mol